# Relaxed crystal structures (calculated, ±3 kJ/mol per atom)

### Sr2Ta2O7
Space group Cmcm (No. 63), 44 atoms in the conventional cell
Cell: a = 3.946 Å, b = 27.177 Å, c = 5.676 Å
Sr ×4 at 0.0000 0.7131 0.2500
Sr ×4 at 0.0000 0.5531 0.7500
Ta ×4 at 0.5000 0.6600 0.7500
Ta ×4 at 0.5000 0.5551 0.2500
O ×4 at 0.0000 0.0000 0.5000
O ×4 at 0.5000 0.9532 0.7500
O ×8 at 0.5000 0.5993 0.5084
O ×8 at 0.5000 0.7066 0.9890
O ×4 at 0.0000 0.6493 0.7500
Volume 152.2 Å³ per formula unit, formation energy −3563 kJ/mol

### Sr20Ta8O39
Space group P1 (No. 1), 67 atoms in the conventional cell
Cell: a = 5.853 Å, b = 5.896 Å, c = 33.143 Å, α = 93.40 °, β = 90.08 °, γ = 119.60 °
Sr: neighbours 6 to 12 O at 2.37–3.38 Å
Ta: neighbours 5 to 6 O at 1.87–2.08 Å
O: neighbours 1 to 2 Ta at 1.87–2.08 Å, 3 to 5 Sr at 2.37–3.38 Å
Volume 992.1 Å³ per formula unit, formation energy −20934 kJ/mol

### Sr24Ta8O43
Space group P1 (No. 1), 75 atoms in the conventional cell
Cell: a = 5.937 Å, b = 5.940 Å, c = 38.569 Å, α = 88.54 °, β = 85.69 °, γ = 60.30 °
Sr: neighbours 5 to 7 O at 2.35–2.94 Å
Ta: neighbours 5 to 6 O at 1.87–2.05 Å
O: neighbours 1 Ta at 1.87–2.05 Å, 3 to 4 Sr at 2.35–2.94 Å
Volume 1178.0 Å³ per formula unit, formation energy −23166 kJ/mol

---

# Relaxed crystal structures (±0.7 kcal/mol per atom)

### Sr4Ta2O9
Space group P6_3/m (No. 176), 30 atoms in the conventional cell
Cell: a = 5.862 Å, c = 15.626 Å
Sr ×2 at 0.0000 0.0000 0.7500
Sr ×2 at 0.0000 0.0000 0.5000
Sr ×4 at 0.3333 0.6667 0.6377
Ta ×4 at 0.3333 0.6667 0.1546
O ×6 at 0.0394 0.4494 0.2500
O ×12 at 0.2683 0.3496 0.3972
Volume 232.5 Å³ per formula unit, formation energy -1146 kcal/mol

### Sr5Ta4O15
Space group P-3c1 (No. 165), 48 atoms in the conventional cell
Cell: a = 5.639 Å, c = 22.926 Å
Sr ×4 at 0.3333 0.6667 0.6402
Sr ×4 at 0.3333 0.6667 0.9716
Sr ×2 at 0.0000 0.0000 0.7500
Ta ×4 at 0.3333 0.6667 0.8024
Ta ×4 at 0.0000 0.0000 0.5917
O ×12 at 0.1019 0.7687 0.0559
O ×12 at 0.1200 0.7901 0.8455
O ×6 at 0.0000 0.5415 0.2500
Volume 315.7 Å³ per formula unit, formation energy -1862 kcal/mol

### Sr4Ta2O9
Space group P2_1/c (No. 14), 60 atoms in the conventional cell
Cell: a = 10.083 Å, b = 5.751 Å, c = 17.687 Å, β = 124.03 °
Sr ×2 at 0.5000 0.0000 0.0000
Sr ×2 at 0.0000 0.0000 0.5000
Sr ×4 at 0.2254 0.0018 0.7343
Sr ×4 at 0.4521 0.4830 0.1038
Sr ×4 at 0.8887 0.5136 0.5783
Ta ×4 at 0.6714 0.4926 0.3338
Ta ×4 at 0.1647 0.5106 0.8331
O ×4 at 0.7339 0.5671 0.2401
O ×4 at 0.8641 0.3180 0.3965
O ×4 at 0.2964 0.7845 0.8724
O ×4 at 0.3227 0.3308 0.9363
O ×4 at 0.7653 0.7752 0.3994
O ×4 at 0.9387 0.0994 0.6082
O ×4 at 0.3868 0.9033 0.0842
O ×4 at 0.5353 0.2123 0.2511
O ×4 at 0.9817 0.7250 0.7238
Volume 212.5 Å³ per formula unit, formation energy -1150 kcal/mol

### Sr3Ta2O8
Space group C2/c (No. 15), 52 atoms in the conventional cell
Cell: a = 9.831 Å, b = 9.058 Å, c = 9.559 Å, β = 112.82 °
Sr ×8 at 0.6840 0.9461 0.5023
Sr ×4 at 0.5000 0.2398 0.2500
Ta ×8 at 0.5676 0.6431 0.1232
O ×8 at 0.3797 0.7092 0.1535
O ×8 at 0.7297 0.0873 0.2958
O ×8 at 0.5562 0.8226 0.0208
O ×8 at 0.4525 0.4504 0.0867
Volume 196.1 Å³ per formula unit, formation energy -981 kcal/mol

### SrTa2O7
Space group P4/mmm (No. 123), 10 atoms in the conventional cell
Cell: a = 3.931 Å, c = 9.143 Å
Sr ×1 at 0.0000 0.0000 0.0000
Ta ×2 at 0.5000 0.5000 0.7778
O ×4 at 0.5000 0.0000 0.8021
O ×2 at 0.5000 0.5000 0.5729
O ×1 at 0.5000 0.5000 0.0000
Volume 141.3 Å³ per formula unit, formation energy -634 kcal/mol

### Sr4Ta2O9
Space group Pbcn (No. 60), 60 atoms in the conventional cell
Cell: a = 10.263 Å, b = 5.904 Å, c = 14.980 Å
Sr ×8 at 0.3347 0.9996 0.2874
Sr ×8 at 0.6643 0.0103 0.4861
Ta ×8 at 0.9995 0.9981 0.1484
O ×8 at 0.1237 0.1241 0.7450
O ×8 at 0.1378 0.1391 0.0875
O ×8 at 0.4838 0.2010 0.4037
O ×8 at 0.1541 0.1530 0.3996
O ×4 at 0.5000 0.2571 0.7500
Volume 226.9 Å³ per formula unit, formation energy -1120 kcal/mol

### SrTa4O11
Space group P6_322 (No. 182), 32 atoms in the conventional cell
Cell: a = 6.229 Å, c = 12.330 Å
Sr ×2 at 0.3333 0.6667 0.7500
Ta ×2 at 0.6667 0.3333 0.7500
Ta ×6 at 0.0000 0.6408 0.5000
O ×4 at 0.6667 0.3333 0.0352
O ×6 at 0.0000 0.2485 0.5000
O ×12 at 0.4327 0.0619 0.8455
Volume 207.2 Å³ per formula unit, formation energy -1186 kcal/mol

### Sr2TbTaO6
Space group P2_1/c (No. 14), 20 atoms in the conventional cell
Cell: a = 5.797 Å, b = 5.891 Å, c = 10.058 Å, β = 125.00 °
Sr ×4 at 0.2584 0.5389 0.2494
Tb ×2 at 0.0000 0.0000 0.0000
Ta ×2 at 0.5000 0.0000 0.5000
O ×4 at 0.1824 0.9732 0.2666
O ×4 at 0.6441 0.2750 0.4530
O ×4 at 0.7323 0.8057 0.4576
Volume 140.7 Å³ per formula unit, formation energy -806 kcal/mol